Crystal structures (computed, machine-learned potential, ±0.05 eV/atom)

### RbMg14Y
Space group P4/mmm (No. 123), 16 atoms in the conventional cell
Cell: a = 6.977 Å, c = 8.321 Å
Rb ×1 at 0.5000 0.5000 0.0000; neighbours 14 Mg at 3.42–4.16 Å, 4 Y at 4.93 Å
Y ×1 at 0.0000 0.0000 0.0000; neighbours 12 Mg at 3.27–3.49 Å, 4 Rb at 4.93 Å
Mg ×1 at 0.0000 0.0000 0.5000; neighbours 12 Mg at 3.04–3.49 Å
Mg ×1 at 0.5000 0.5000 0.5000; neighbours 12 Mg at 3.20–3.49 Å, 2 Rb at 4.16 Å
Mg ×2 at 0.5000 0.0000 0.0000; neighbours 8 Mg at 3.35 Å, 2 Rb at 3.49 Å, 2 Y at 3.49 Å
Mg ×2 at 0.5000 0.0000 0.5000; neighbours 12 Mg at 3.12–3.49 Å
Mg ×8 at 0.2397 0.7603 0.2714; neighbours 8 Mg at 3.04–3.35 Å, 1 Y at 3.27 Å, 1 Rb at 3.42 Å
Volume 405.0 Å³ per formula unit, formation energy 0.081 eV/atom

### RbMg14Zn
Space group P-6m2 (No. 187), 16 atoms in the conventional cell
Cell: a = 6.509 Å, c = 10.593 Å
Rb ×1 at 0.6667 0.3333 0.5000; neighbours 12 Mg at 3.26–3.45 Å
Mg ×3 at 0.6561 0.8281 0.0000; neighbours 10 Mg at 3.07–3.36 Å, 2 Zn at 3.26 Å
Mg ×3 at 0.6771 0.8386 0.5000; neighbours 10 Mg at 3.15–3.43 Å, 2 Rb at 3.26 Å
Mg ×6 at 0.8341 0.1659 0.2272; neighbours 1 Zn at 3.06 Å, 10 Mg at 3.07–3.43 Å, 1 Rb at 3.45 Å
Mg ×2 at 0.3333 0.6667 0.2582; neighbours 12 Mg at 3.21–3.29 Å
Zn ×1 at 0.6667 0.3333 0.0000; neighbours 12 Mg at 3.06–3.26 Å
Volume 388.7 Å³ per formula unit, formation energy 0.146 eV/atom
Same arrangement of atoms: Mg14MnCu, Mg14VBi, Mg14LaHf, Mg14CrW

### RbMg6Zn
Space group Pm (No. 6), 8 atoms in the conventional cell
Cell: a = 7.137 Å, b = 3.193 Å, c = 9.215 Å, β = 95.46 °
Rb ×1 at 0.6992 0.5000 0.4403; neighbours 2 Rb at 3.19 Å, 2 Zn at 3.51 Å, 11 Mg at 3.73–4.22 Å
Mg ×1 at 0.4424 0.0000 0.0983; neighbours 9 Mg at 3.07–3.20 Å, 2 Rb at 3.84 Å
Mg ×1 at 0.8705 0.0000 0.0763; neighbours 1 Zn at 2.87 Å, 9 Mg at 3.08–3.43 Å, 2 Rb at 4.01 Å
Mg ×1 at 0.2168 0.0000 0.6070; neighbours 1 Zn at 2.97 Å, 8 Mg at 3.19–3.43 Å, 4 Rb at 4.18–4.22 Å
Mg ×1 at 0.1541 0.5000 0.8984; neighbours 2 Zn at 2.76 Å, 9 Mg at 3.07–3.19 Å
Mg ×1 at 0.5660 0.5000 0.8222; neighbours 2 Zn at 2.81 Å, 9 Mg at 3.09–3.43 Å, 1 Rb at 3.73 Å
Mg ×1 at 0.1771 0.5000 0.2923; neighbours 8 Mg at 3.16–3.30 Å, 2 Rb at 3.79–3.84 Å
Zn ×1 at 0.8738 0.0000 0.7651; neighbours 6 Mg at 2.76–2.97 Å, 2 Rb at 3.51 Å
Volume 209.0 Å³ per formula unit, formation energy 0.100 eV/atom